Crystal structures (computed, from a machine-learned potential, ±0.05 eV/atom)

Mn4Sb3As
Space group P-6m2 (No. 187), 8 atoms in the conventional cell
Cell: a = 4.004 Å, c = 11.557 Å
Mn ×2; neighbours 3 As at 2.68 Å, 2 Mn at 2.71–2.96 Å, 3 Sb at 2.76 Å
Mn ×2; neighbours 6 Sb at 2.73 Å, 2 Mn at 2.93–2.96 Å
Sb ×1; neighbours 6 Mn at 2.74 Å
Sb ×2; neighbours 6 Mn at 2.73–2.76 Å
As ×1; neighbours 6 Mn at 2.68 Å
Volume 160.5 Å³ per formula unit, formation energy -0.192 eV/atom

---

MnSiAs2
Space group I-42d (No. 122), 16 atoms in the conventional cell
Cell: a = 5.806 Å, c = 10.723 Å
Mn ×4; neighbours 4 As at 2.56 Å
Si ×4; neighbours 4 As at 2.35 Å
As ×8; neighbours 2 Si at 2.35 Å, 2 Mn at 2.56 Å
Volume 90.4 Å³ per formula unit, formation energy -0.200 eV/atom
Same arrangement of atoms: BeZnO2, LiGaTe2, AlInN2, BeCN2

---

SrMn2As2
Space group P-3m1 (No. 164), 5 atoms in the conventional cell
Cell: a = 4.308 Å, c = 7.274 Å
Sr ×1; neighbours 6 As at 3.15 Å, 6 Mn at 3.72 Å, 6 Sr at 4.31 Å
Mn ×2; neighbours 4 As at 2.57–2.62 Å, 3 Mn at 3.04 Å, 3 Sr at 3.72 Å
As ×2; neighbours 4 Mn at 2.57–2.62 Å, 3 Sr at 3.15 Å
Volume 116.9 Å³ per formula unit, formation energy -0.855 eV/atom
Same arrangement of atoms: CaAl2Ge2, SrMn2Sb2, Mg2EuAs2, Li2PrAs2

---

TiMnAs
Space group P-62m (No. 189), 9 atoms in the conventional cell
Cell: a = 6.719 Å, c = 3.664 Å
Ti ×3; neighbours 4 As at 2.52–2.54 Å, 6 Mn at 2.95–2.98 Å, 4 Ti at 2.99–3.66 Å
Mn ×3; neighbours 5 As at 2.68–2.75 Å, 6 Ti at 2.95–2.98 Å, 6 Mn at 3.56–3.66 Å
As ×2; neighbours 3 Ti at 2.54 Å, 6 Mn at 2.75 Å
As ×1; neighbours 6 Ti at 2.52 Å, 3 Mn at 2.68 Å
Volume 47.8 Å³ per formula unit, formation energy -0.519 eV/atom

---

VMnAs2
Space group Pmc2_1 (No. 26), 8 atoms in the conventional cell
Cell: a = 3.442 Å, b = 6.212 Å, c = 5.729 Å
Mn ×2; neighbours 6 As at 2.42–2.65 Å, 4 Mn at 2.95–3.44 Å, 2 V at 2.96 Å
V ×2; neighbours 6 As at 2.45–2.62 Å, 4 V at 2.94–3.44 Å, 2 Mn at 2.96 Å
As ×2; neighbours 2 Mn at 2.42–2.65 Å, 4 V at 2.51 Å
As ×2; neighbours 2 V at 2.45–2.62 Å, 4 Mn at 2.52 Å
Volume 61.3 Å³ per formula unit, formation energy -0.457 eV/atom

---

YbMn2As2
Space group P-3m1 (No. 164), 5 atoms in the conventional cell
Cell: a = 4.231 Å, c = 6.943 Å
Yb ×1; neighbours 6 As at 3.01 Å, 6 Mn at 3.57 Å, 6 Yb at 4.23 Å
Mn ×2; neighbours 4 As at 2.59 Å, 3 Mn at 3.00 Å, 3 Yb at 3.57 Å
As ×2; neighbours 4 Mn at 2.59 Å, 3 Yb at 3.01 Å
Volume 107.6 Å³ per formula unit, formation energy -0.821 eV/atom
Same arrangement of atoms: BaCd2Sb2, Mg2EuSb2, EuMn2As2

---

Mn2ZnAs2
Space group P-3m1 (No. 164), 5 atoms in the conventional cell
Cell: a = 4.107 Å, c = 6.470 Å
Mn ×2; neighbours 4 As at 2.55–2.59 Å, 3 Mn at 2.89 Å, 3 Zn at 3.38 Å
Zn ×1; neighbours 6 As at 2.79 Å, 6 Mn at 3.38 Å
As ×2; neighbours 4 Mn at 2.55–2.59 Å, 3 Zn at 2.79 Å
Volume 94.5 Å³ per formula unit, formation energy -0.167 eV/atom
Same arrangement of atoms: Mg2YbBi2

---

MoAs2
Space group C2/m (No. 12), 12 atoms in the conventional cell
Cell: a = 9.039 Å, b = 3.287 Å, c = 7.711 Å, β = 119.40 °
Mo ×4; neighbours 8 As at 2.57–2.73 Å, 3 Mo at 3.00–3.29 Å
As ×4; neighbours 3 As at 2.41–2.73 Å, 3 Mo at 2.57 Å
As ×4; neighbours 5 Mo at 2.60–2.73 Å
Volume 49.9 Å³ per formula unit, formation energy -0.321 eV/atom